## Relaxed crystal structures (computed, from a machine-learned potential, ±0.05 eV/atom)

ScPt2Cd
Space group P4/mmm (No. 123), 4 atoms in the conventional cell
Cell: a = 4.218 Å, c = 3.765 Å
Sc ×1 at 0.0000 0.0000 0.0000
Cd ×1 at 0.5000 0.5000 0.0000
Pt ×2 at 0.0000 0.5000 0.5000
Volume 67.0 Å³ per formula unit, formation energy -0.809 eV/atom

Na2Eu2Ti3O10
Space group I4/mmm (No. 139), 34 atoms in the conventional cell
Cell: a = 3.793 Å, c = 28.155 Å
Na ×4 at 0.0000 0.0000 0.2884
Eu ×4 at 0.0000 0.0000 0.4250
Ti ×4 at 0.0000 0.0000 0.1459
Ti ×2 at 0.5000 0.5000 0.5000
O ×8 at 0.5000 0.0000 0.3695
O ×4 at 0.5000 0.5000 0.2922
O ×4 at 0.5000 0.5000 0.4326
O ×4 at 0.5000 0.0000 0.0000
Volume 202.5 Å³ per formula unit, formation energy -3.134 eV/atom

Li3Nb6O11
Space group P-3m1 (No. 164), 20 atoms in the conventional cell
Cell: a = 5.940 Å, c = 7.434 Å
Li ×1 at 0.0000 0.0000 0.5000
Li ×2 at 0.3333 0.6667 0.5802
Nb ×6 at 0.1597 0.8403 0.1658
O ×6 at 0.1600 0.8400 0.6851
O ×3 at 0.0000 0.5000 0.0000
O ×2 at 0.3333 0.6667 0.3205
Volume 227.1 Å³ per formula unit, formation energy -2.484 eV/atom

Na4SeS
Space group P4/mmm (No. 123), 6 atoms in the conventional cell
Cell: a = 4.680 Å, c = 6.632 Å
Na ×4 at 0.5000 0.0000 0.7570
Se ×1 at 0.5000 0.5000 0.5000
S ×1 at 0.0000 0.0000 0.0000
Volume 145.3 Å³ per formula unit, formation energy -1.272 eV/atom